# Crystal structures (calculated, ±1.2 kcal/mol per atom)

### LiRh2Ga
Space group Fm-3m (No. 225), 16 atoms in the conventional cell
Cell: a = 5.874 Å
Li ×4; neighbours 8 Rh at 2.54 Å, 6 Ga at 2.94 Å
Ga ×4; neighbours 8 Rh at 2.54 Å, 6 Li at 2.94 Å
Rh ×8; neighbours 4 Li at 2.54 Å, 4 Ga at 2.54 Å, 6 Rh at 2.94 Å
Volume 50.7 Å³ per formula unit, formation energy -48 kcal/mol

---

### Li2RhGa
Space group F-43m (No. 216), 16 atoms in the conventional cell
Cell: a = 5.934 Å
Li ×4; neighbours 4 Ga at 2.57 Å, 4 Li at 2.57 Å, 6 Rh at 2.97 Å
Li ×4; neighbours 4 Rh at 2.57 Å, 4 Li at 2.57 Å, 6 Ga at 2.97 Å
Ga ×4; neighbours 10 Li at 2.57–2.97 Å, 4 Rh at 2.57 Å
Rh ×4; neighbours 10 Li at 2.57–2.97 Å, 4 Ga at 2.57 Å
Volume 52.2 Å³ per formula unit, formation energy -39 kcal/mol

---

### LiGaS2
Space group Pna2_1 (No. 33), 16 atoms in the conventional cell
Cell: a = 6.496 Å, b = 7.804 Å, c = 6.203 Å
Li ×4; neighbours 4 S at 2.39–2.42 Å
Ga ×4; neighbours 4 S at 2.27 Å
S ×4; neighbours 2 Ga at 2.27 Å, 2 Li at 2.39 Å
S ×4; neighbours 2 Ga at 2.28 Å, 2 Li at 2.41 Å
Volume 78.6 Å³ per formula unit, formation energy -114 kcal/mol